Crystal structures (computed, ±0.05 eV per atom)

Ca4ZrN4
Space group P-1 (No. 2), 18 atoms in the conventional cell
Cell: a = 6.111 Å, b = 6.112 Å, c = 9.280 Å, α = 84.79 °, β = 70.91 °, γ = 68.62 °
Ca ×2 at 0.8134 0.7322 0.8051; neighbours 4 N at 2.38–2.47 Å
Ca ×2 at 0.2377 0.7541 0.0065; neighbours 4 N at 2.38–2.50 Å
Ca ×2 at 0.0500 0.7368 0.4244; neighbours 5 N at 2.46–2.57 Å
Ca ×2 at 0.5388 0.2480 0.4044; neighbours 5 N at 2.48–2.62 Å
Zr ×2 at 0.6067 0.7198 0.2355; neighbours 4 N at 2.06–2.11 Å
N ×2 at 0.3140 0.9856 0.3858; neighbours 1 Zr at 2.11 Å, 5 Ca at 2.47–2.52 Å
N ×2 at 0.8083 0.8456 0.0447; neighbours 1 Zr at 2.06 Å, 3 Ca at 2.38 Å
N ×2 at 0.4225 0.5115 0.1980; neighbours 1 Zr at 2.10 Å, 5 Ca at 2.43–2.57 Å
N ×2 at 0.1966 0.4879 0.6216; neighbours 1 Zr at 2.11 Å, 5 Ca at 2.43–2.62 Å
Volume 152.4 Å³ per formula unit, formation energy -10.80 eV per formula unit

CaZrN2
Space group R-3m (No. 166), 12 atoms in the conventional cell
Cell: a = 3.301 Å, c = 16.747 Å
Ca ×3 at 0.6667 0.3333 0.3333; neighbours 6 N at 2.48 Å
Zr ×3 at 0.0000 0.0000 0.5000; neighbours 6 N at 2.25 Å
N ×6 at 0.3333 0.6667 0.4284; neighbours 3 Zr at 2.25 Å, 3 Ca at 2.48 Å
Volume 52.7 Å³ per formula unit, formation energy -6.64 eV per formula unit

Na3Ca
Space group Fm-3m (No. 225), 16 atoms in the conventional cell
Cell: a = 8.503 Å
Na ×8 at 0.7500 0.2500 0.7500; neighbours 4 Ca at 3.68 Å, 4 Na at 3.68 Å
Na ×4 at 0.5000 0.0000 0.0000; neighbours 8 Na at 3.68 Å, 6 Ca at 4.25 Å
Ca ×4 at 0.0000 0.5000 0.5000; neighbours 14 Na at 3.68–4.25 Å
Volume 153.7 Å³ per formula unit, formation energy 0.29 eV per formula unit

Na3Ca
Space group P6_3/mmc (No. 194), 8 atoms in the conventional cell
Cell: a = 7.591 Å, c = 6.145 Å
Na ×6 at 0.3291 0.1645 0.7500; neighbours 8 Na at 3.75–3.84 Å, 4 Ca at 3.79 Å
Ca ×2 at 0.6667 0.3333 0.2500; neighbours 12 Na at 3.79 Å
Volume 153.3 Å³ per formula unit, formation energy 0.25 eV per formula unit

---

Crystal structures (±0.7 kcal/mol per atom)

### Na15Ca7Nb5P18O72
Space group P1 (No. 1), 117 atoms in the conventional cell
Cell: a = 8.845 Å, b = 8.862 Å, c = 22.439 Å, α = 88.14 °, β = 88.99 °, γ = 60.81 °
Na: neighbours 5 to 8 O at 2.22–3.05 Å
Ca: neighbours 6 to 7 O at 2.14–3.15 Å
Nb: neighbours 6 O at 1.90–2.10 Å
P: neighbours 4 O at 1.47–1.62 Å
O: neighbours 1 P at 1.47–1.62 Å, 0 to 2 Ca at 2.14–3.15 Å, 0 to 3 Na at 2.22–3.05 Å, 0 to 1 Nb at 1.90–2.10 Å
Volume 1534.7 Å³ per formula unit, formation energy -7407 kcal/mol

### Na2CaNbP3O12
Space group Cc (No. 9), 76 atoms in the conventional cell
Cell: a = 14.911 Å, b = 8.657 Å, c = 9.513 Å, β = 121.41 °
Na ×4 at 0.9209 0.1242 0.1119; neighbours 5 O at 2.16–2.50 Å
Na ×4 at 0.2850 0.0007 0.6067; neighbours 6 O at 2.25–2.71 Å
Ca ×4 at 0.3992 0.2551 0.9431; neighbours 6 O at 2.21–2.35 Å
Nb ×4 at 0.1001 0.2592 0.0407; neighbours 6 O at 1.93–2.02 Å
P ×4 at 0.1350 0.9107 0.2407; neighbours 4 O at 1.48–1.60 Å
P ×4 at 0.3563 0.3595 0.2604; neighbours 4 O at 1.48–1.58 Å
P ×4 at 0.0157 0.4637 0.2510; neighbours 4 O at 1.49–1.58 Å
O ×4 at 0.5737 0.2975 0.1081; neighbours 1 P at 1.48 Å, 1 Ca at 2.26 Å
O ×4 at 0.3822 0.3879 0.1317; neighbours 1 P at 1.48 Å, 1 Na at 2.16 Å, 1 Ca at 2.25 Å
O ×4 at 0.4352 0.0669 0.1222; neighbours 1 P at 1.49 Å, 1 Ca at 2.21 Å, 1 Na at 2.25 Å
O ×4 at 0.9437 0.2433 0.9041; neighbours 1 P at 1.58 Å, 1 Nb at 2.00 Å, 1 Na at 2.40 Å
O ×4 at 0.1172 0.1121 0.8915; neighbours 1 P at 1.60 Å, 1 Nb at 2.02 Å, 1 Na at 2.46 Å
O ×4 at 0.0910 0.4392 0.9098; neighbours 1 P at 1.58 Å, 1 Nb at 1.95 Å
O ×4 at 0.3430 0.4984 0.8360; neighbours 1 P at 1.49 Å, 1 Ca at 2.30 Å, 1 Na at 2.50 Å
O ×4 at 0.2522 0.0905 0.8109; neighbours 1 P at 1.51 Å, 1 Ca at 2.35 Å, 2 Na at 2.37–2.71 Å
O ×4 at 0.4609 0.1668 0.7826; neighbours 1 P at 1.51 Å, 1 Ca at 2.29 Å, 2 Na at 2.29–2.68 Å
O ×4 at 0.0949 0.0801 0.1718; neighbours 1 P at 1.59 Å, 1 Nb at 2.02 Å, 1 Na at 2.38 Å
O ×4 at 0.2537 0.2572 0.1827; neighbours 1 P at 1.58 Å, 1 Nb at 1.96 Å, 1 Na at 2.47 Å
O ×4 at 0.0881 0.3914 0.1940; neighbours 1 P at 1.57 Å, 1 Nb at 1.93 Å
Volume 262.0 Å³ per formula unit, formation energy -1191 kcal/mol

### Na9Ca4Nb2P9O36
Space group P1 (No. 1), 360 atoms in the conventional cell
Cell: a = 9.003 Å, b = 22.152 Å, c = 23.708 Å, α = 89.57 °, β = 79.20 °, γ = 88.31 °
Na: neighbours 6 to 9 O at 2.19–3.05 Å
Ca: neighbours 6 to 8 O at 2.20–3.15 Å
Nb: neighbours 6 O at 1.87–2.10 Å
P: neighbours 4 O at 1.49–1.63 Å
O: neighbours 1 P at 1.49–1.63 Å, 0 to 2 Ca at 2.20–3.15 Å, 0 to 4 Na at 2.19–3.05 Å, 0 to 1 Nb at 1.87–2.10 Å
Volume 773.8 Å³ per formula unit, formation energy -3837 kcal/mol

### Na3Ca2Nb4P9O36
Space group P3c1 (No. 158), 108 atoms in the conventional cell
Cell: a = 8.704 Å, c = 22.276 Å
Na ×2 at 0.6667 0.3333 0.5035; neighbours 6 O at 2.45 Å
Na ×2 at 0.3333 0.6667 0.8241; neighbours 6 O at 2.37–2.57 Å
Na ×2 at 0.0000 0.0000 0.1646; neighbours 6 O at 2.44–2.73 Å
Ca ×2 at 0.6667 0.3333 0.3691; neighbours 6 O at 2.16–2.31 Å
Ca ×2 at 0.3333 0.6667 0.6845; neighbours 6 O at 2.25 Å
Nb ×2 at 0.6667 0.3333 0.6515; neighbours 6 O at 1.89–2.09 Å
Nb ×2 at 0.3333 0.6667 0.9766; neighbours 6 O at 1.96–2.00 Å
Nb ×2 at 0.0000 0.0000 0.0178; neighbours 6 O at 1.91–1.96 Å
Nb ×2 at 0.0000 0.0000 0.3069; neighbours 6 O at 1.95–2.00 Å
P ×6 at 0.9501 0.3257 0.2555; neighbours 4 O at 1.47–1.62 Å
P ×6 at 0.6314 0.6648 0.5809; neighbours 4 O at 1.48–1.58 Å
P ×6 at 0.2714 0.9824 0.9174; neighbours 4 O at 1.48–1.55 Å
O ×6 at 0.8464 0.3012 0.3102; neighbours 1 P at 1.47 Å, 1 Ca at 2.16 Å
O ×6 at 0.4681 0.2992 0.6966; neighbours 1 P at 1.62 Å, 1 Nb at 1.89 Å
O ×6 at 0.5833 0.7344 0.6337; neighbours 1 P at 1.48 Å, 1 Ca at 2.25 Å
O ×6 at 0.1371 0.6494 0.0250; neighbours 1 P at 1.58 Å, 1 Nb at 1.96 Å
O ×6 at 0.1321 0.9298 0.9675; neighbours 1 P at 1.54 Å, 1 Nb at 1.91 Å
O ×6 at 0.8009 0.9747 0.3584; neighbours 1 P at 1.55 Å, 1 Nb at 2.00 Å
O ×6 at 0.7219 0.1543 0.4313; neighbours 1 P at 1.48 Å, 1 Ca at 2.31 Å, 1 Na at 2.45 Å
O ×6 at 0.6180 0.4833 0.5889; neighbours 1 P at 1.54 Å, 1 Nb at 2.09 Å, 1 Na at 2.46 Å
O ×6 at 0.3757 0.4955 0.7504; neighbours 1 P at 1.48 Å, 1 Ca at 2.25 Å, 1 Na at 2.37 Å
O ×6 at 0.3117 0.8278 0.9174; neighbours 1 P at 1.55 Å, 1 Nb at 2.00 Å, 1 Na at 2.57 Å
O ×6 at 0.9662 0.7972 0.0663; neighbours 1 P at 1.57 Å, 1 Nb at 1.96 Å, 1 Na at 2.73 Å
O ×6 at 0.9828 0.1634 0.2509; neighbours 1 P at 1.58 Å, 1 Nb at 1.95 Å, 1 Na at 2.44 Å
Volume 730.8 Å³ per formula unit, formation energy -3368 kcal/mol

### Na3Ca8Nb4P3S15O72
Space group P1 (No. 1), 105 atoms in the conventional cell
Cell: a = 8.694 Å, b = 8.703 Å, c = 23.216 Å, α = 90.01 °, β = 90.18 °, γ = 119.88 °
Na: neighbours 6 to 7 O at 2.25–3.02 Å
Ca: neighbours 6 to 7 O at 2.22–3.08 Å
Nb: neighbours 6 O at 1.88–2.04 Å
P: neighbours 4 O at 1.48–1.60 Å
S: neighbours 4 O at 1.43–1.58 Å
O: neighbours 0 to 1 S at 1.43–1.58 Å, 0 to 1 Na at 2.25–3.02 Å, 0 to 2 Ca at 2.22–3.08 Å, 0 to 1 Nb at 1.88–2.04 Å, 0 to 1 P at 1.48–1.60 Å
Volume 1523.2 Å³ per formula unit, formation energy -5437 kcal/mol

### Na9Ca10Nb2P3S15O72
Space group P1 (No. 1), 111 atoms in the conventional cell
Cell: a = 8.804 Å, b = 8.932 Å, c = 22.394 Å, α = 89.65 °, β = 89.38 °, γ = 60.86 °
Na: neighbours 5 to 8 O at 2.28–2.89 Å
Ca: neighbours 6 to 8 O at 2.21–2.85 Å
Nb: neighbours 6 O at 1.83–2.05 Å
P: neighbours 4 O at 1.50–1.66 Å
S: neighbours 4 O at 1.44–1.56 Å
O: neighbours 0 to 1 P at 1.50–1.66 Å, 0 to 2 Ca at 2.21–2.85 Å, 0 to 2 Na at 2.28–2.89 Å, 0 to 1 S at 1.44–1.56 Å, 0 to 1 Nb at 1.83–2.05 Å
Volume 1537.9 Å³ per formula unit, formation energy -5979 kcal/mol